# Li5MnCr3O8 polymorphs (calculated, ±3 kcal/mol)

a) P4_32_12, 148.1 Å³ per formula unit, relative energy 0.0 kcal/mol; a = 8.623 Å, c = 7.966 Å
   Li: 4 to 6 O at 1.81–2.38 Å
   Mn: 6 O at 2.16–2.20 Å
   Cr: 6 O at 1.97–2.04 Å
   O: 3 Li at 1.81–2.38 Å, 2 to 3 Cr at 1.97–2.04 Å, 0 to 1 Mn at 2.16–2.20 Å
b) R-3m, 148.9 Å³ per formula unit, relative energy 11.6 kcal/mol; a = 5.886 Å, c = 14.888 Å
   Li: 3 to 6 O at 1.78–2.20 Å
   Mn: 6 O at 2.12 Å
   Cr: 6 O at 2.01–2.03 Å
   O: 2 to 3 Cr at 2.01–2.03 Å, 3 Li at 1.78–2.20 Å, 0 to 1 Mn at 2.12 Å
c) P6_3mc, 145.9 Å³ per formula unit, relative energy 0.0 kcal/mol; a = 5.868 Å, c = 9.784 Å
   Li: 4 to 6 O at 1.81–2.42 Å
   Mn: 6 O at 2.15–2.18 Å
   Cr: 6 O at 2.00–2.03 Å
   O: 3 to 4 Li at 1.81–2.42 Å, 2 to 3 Cr at 2.00–2.03 Å, 0 to 1 Mn at 2.15–2.18 Å

# Li5MnO4 polymorphs (±1.5 kcal/mol)

a) P1, 90.6 Å³ per formula unit, relative energy 11.3 kcal/mol; a = 4.585 Å, b = 12.570 Å, c = 12.580 Å, α = 89.9 °, β = 89.6 °, γ = 89.6 °
   Li: 4 O at 1.83–2.18 Å
   Mn: 4 O at 1.84–2.09 Å
   O: 4 to 6 Li at 1.83–2.18 Å, 1 Mn at 1.84–2.09 Å
b) Pmn2_1, 90.3 Å³ per formula unit, relative energy 4.7 kcal/mol; a = 7.215 Å, b = 5.055 Å, c = 4.952 Å
   Li: 4 O at 1.91–2.48 Å
   Mn: 4 O at 1.87–1.89 Å
   O: 1 Mn at 1.87–1.89 Å, 5 Li at 1.91–2.48 Å
c) Pbca, 96.0 Å³ per formula unit, relative energy 11.0 kcal/mol; a = 5.292 Å, b = 15.069 Å, c = 9.626 Å
   Li: 3 to 4 O at 1.86–2.16 Å
   Mn: 4 O at 1.84–1.92 Å
   O: 1 Mn at 1.84–1.92 Å, 4 to 5 Li at 1.86–2.16 Å
d) Aea2, 95.4 Å³ per formula unit, relative energy 0.0 kcal/mol; a = 4.528 Å, b = 8.949 Å, c = 9.419 Å
   Li: 4 O at 1.89–2.05 Å
   Mn: 4 O at 1.87–1.90 Å
   O: 1 Mn at 1.87–1.90 Å, 5 Li at 1.89–2.05 Å
e) Pmmn, 95.9 Å³ per formula unit, relative energy 5.5 kcal/mol; a = 6.504 Å, b = 6.625 Å, c = 4.450 Å
   Li: 4 O at 1.90–2.14 Å
   Mn: 4 O at 1.86–1.88 Å
   O: 1 Mn at 1.86–1.88 Å, 5 Li at 1.90–2.14 Å
f) Pbca, 93.3 Å³ per formula unit, relative energy 0.5 kcal/mol; a = 8.675 Å, b = 9.275 Å, c = 9.282 Å
   Li: 4 O at 1.89–2.08 Å
   Mn: 4 O at 1.85–1.93 Å
   O: 1 Mn at 1.85–1.93 Å, 5 Li at 1.89–2.08 Å

# Li5Ni2V3O10 polymorphs (±3 kcal/mol)

A) P-1, 175.9 Å³ per formula unit, relative energy 19.5 kcal/mol
   Li: 6 O at 1.89–2.43 Å
   V: 6 O at 1.71–2.15 Å
   Ni: 6 O at 1.97–2.23 Å
   O: 0 to 3 V at 1.71–2.15 Å, 2 to 4 Li at 1.89–2.43 Å, 1 to 2 Ni at 1.97–2.23 Å
B) P-1, 172.0 Å³ per formula unit, relative energy 0.0 kcal/mol
   Li: 6 O at 2.01–2.22 Å
   V: 6 O at 1.74–2.10 Å
   Ni: 6 O at 2.01–2.11 Å
   O: 1 to 3 V at 1.74–2.10 Å, 2 to 4 Li at 2.01–2.22 Å, 1 to 2 Ni at 2.01–2.11 Å

# Li5Ni3Sb2O10 polymorphs (±7 meV/atom)

1) P-1, 192.0 Å³ per formula unit, relative energy 0 meV/atom
   Li: 5 to 6 O at 2.00–2.35 Å
   Ni: 4 to 6 O at 2.04–2.22 Å
   Sb: 6 O at 1.95–2.03 Å
   O: 1 to 2 Sb at 1.95–2.03 Å, 0 to 3 Ni at 2.04–2.22 Å, 2 to 4 Li at 2.00–2.35 Å
2) P-1, 234.2 Å³ per formula unit, relative energy 777 meV/atom
   Li: 4 O at 1.82–2.05 Å
   Ni: 2 to 4 O at 1.81–2.31 Å, 0 to 1 Sb at 2.47 Å
   Sb: 2 O at 1.97–2.14 Å, 1 Ni at 2.47 Å
   O: 0 to 1 O at 1.51–1.53 Å, 1 to 3 Li at 1.82–2.05 Å, 0 to 1 Sb at 1.97–2.14 Å, 0 to 1 Ni at 1.81–2.31 Å

# Li5Ni3Sn2O10 polymorphs

A) P1, 185.4 Å³ per formula unit, relative energy 0 meV/atom; a = 5.104 Å, b = 5.159 Å, c = 7.872 Å, α = 71.2 °, β = 71.3 °, γ = 80.6 °
   Li: 6 O at 1.99–2.45 Å
   Ni: 6 O at 1.90–2.14 Å
   Sn: 6 O at 2.02–2.09 Å
   O: 1 to 2 Sn at 2.02–2.09 Å, 0 to 3 Ni at 1.90–2.14 Å, 2 to 4 Li at 1.99–2.45 Å

B) P1, 187.1 Å³ per formula unit, relative energy 73 meV/atom; a = 5.086 Å, b = 5.801 Å, c = 7.716 Å, α = 111.8 °, β = 90.0 °, γ = 115.6 °
   Li: 5 to 6 O at 1.91–2.45 Å
   Ni: 6 O at 1.88–2.17 Å
   Sn: 6 O at 2.02–2.09 Å
   O: 1 to 2 Sn at 2.02–2.09 Å, 0 to 3 Ni at 1.88–2.17 Å, 1 to 4 Li at 1.91–2.45 Å

C) P-1, 185.6 Å³ per formula unit, relative energy 7 meV/atom; a = 5.119 Å, b = 5.136 Å, c = 7.848 Å, α = 101.3 °, β = 108.0 °, γ = 100.7 °
   Li: 6 O at 1.96–2.35 Å
   Ni: 6 O at 1.90–2.20 Å
   Sn: 6 O at 1.99–2.08 Å
   O: 0 to 3 Ni at 1.90–2.20 Å, 1 to 2 Sn at 1.99–2.08 Å, 2 to 4 Li at 1.96–2.35 Å

# Li5Ni3Ti2O10 polymorphs

a) P1, 173.8 Å³ per formula unit, energy above the lowest 5 meV/atom
   Li: 6 O at 2.00–2.30 Å
   Ti: 6 O at 1.84–2.07 Å, 1 Ti at 2.88 Å
   Ni: 6 O at 1.88–2.13 Å
   O: 0 to 3 Ni at 1.88–2.13 Å, 1 to 2 Ti at 1.84–2.07 Å, 2 to 4 Li at 2.00–2.30 Å

b) P-1, 173.2 Å³ per formula unit, energy above the lowest 0 meV/atom
   Li: 6 O at 2.01–2.24 Å
   Ti: 6 O at 1.84–2.07 Å, 1 Ti at 2.90 Å
   Ni: 6 O at 1.89–2.14 Å
   O: 1 to 2 Ti at 1.84–2.07 Å, 0 to 3 Ni at 1.89–2.14 Å, 2 to 4 Li at 2.01–2.24 Å